Relaxed crystal structure (computed, ±0.07 eV/atom)

LiAc2Ir
Space group Fm-3m (No. 225), 16 atoms in the conventional cell
Cell: a = 7.513 Å
Li ×4 at 0.0000 0.0000 0.5000; neighbours 8 Ac at 3.25 Å
Ac ×8 at 0.2500 0.7500 0.7500; neighbours 4 Li at 3.25 Å, 4 Ir at 3.25 Å, 18 Ac at 3.76–5.31 Å
Ir ×4 at 0.0000 0.0000 0.0000; neighbours 8 Ac at 3.25 Å
Volume 106.0 Å³ per formula unit, formation energy -0.220 eV/atom